Relaxed crystal structure (computed, ±0.03 eV/atom)

AlTi2O4
Space group F-43m (No. 216), 56 atoms in the conventional cell
Cell: a = 8.290 Å
Ti ×16 at 0.3663 0.3663 0.8663; neighbours 6 O at 2.04–2.14 Å, 3 Ti at 2.73 Å
Al ×4 at 0.7500 0.7500 0.2500; neighbours 4 O at 1.80 Å
Al ×4 at 0.5000 0.5000 0.5000; neighbours 4 O at 1.73 Å
O ×16 at 0.6244 0.3756 0.8756; neighbours 1 Al at 1.80 Å, 3 Ti at 2.14 Å
O ×16 at 0.3793 0.3793 0.6207; neighbours 1 Al at 1.73 Å, 3 Ti at 2.04 Å
Volume 71.2 Å³ per formula unit, formation energy -3.106 eV/atom